# Lowest-energy products of mixtures of solids, 0 K (computed, from a machine-learned potential)

CaBr2 + AlBr3: no products of lower energy found
2 ZrS2 + 3 Mg ⟶ 3 MgS + Zr2S   −3.84 ± 0.3 eV
FeBr2 + SrBr2: no products of lower energy found
3 V2O5 + Pd ⟶ PdO + 2 V3O7   −0.07 ± 0.4 eV
Tb2S3 + Co2S3: no products of lower energy found
RuTe2 + Lu2Te3: no products of lower energy found
ZrSe2 + W: no products of lower energy found
WF6 + PF5: no products of lower energy found

---

# Polymorphs of CdBr2 (±1.9 kJ/mol)

1) R-3m, 84.9 Å³ per formula unit, relative energy 0.1 kJ/mol; a = 3.957 Å, c = 18.769 Å
   Cd (0.667, 0.333, 0.333): 6 Br at 2.76 Å
   Br (0.667, 0.333, 0.083): 3 Cd at 2.76 Å

2) P6_3mc, 84.4 Å³ per formula unit, relative energy 0.0 kJ/mol; a = 3.958 Å, c = 12.435 Å
   Cd (0.667, 0.333, 0.875): 6 Br at 2.76 Å
   Br (0.000, 0.000, 0.750): 3 Cd at 2.76 Å
   Br (0.333, 0.667, 1.000): 3 Cd at 2.76 Å

3) R-3m, 84.3 Å³ per formula unit, relative energy 0.0 kJ/mol; a = 3.958 Å, c = 37.303 Å
   Cd (0.333, 0.667, 0.667): 6 Br at 2.76 Å
   Cd (0.000, 0.000, 0.500): 6 Br at 2.76 Å
   Br (0.667, 0.333, 0.541): 3 Cd at 2.76 Å
   Br (0.000, 0.000, 0.625): 3 Cd at 2.76 Å